# Crystal structures (calculated, ±0.05 eV/atom)

### La2ZnCd
Space group Fm-3m (No. 225), 16 atoms in the conventional cell
Cell: a = 7.653 Å
La ×8; neighbours 4 Cd at 3.31 Å, 4 Zn at 3.31 Å, 6 La at 3.83 Å
Zn ×4; neighbours 8 La at 3.31 Å
Cd ×4; neighbours 8 La at 3.31 Å
Volume 112.0 Å³ per formula unit, formation energy -0.311 eV/atom

---

### LaZn2Cd
Space group Fm-3m (No. 225), 16 atoms in the conventional cell
Cell: a = 6.989 Å
La ×4; neighbours 8 Zn at 3.03 Å, 6 Cd at 3.49 Å, 12 La at 4.94 Å
Zn ×8; neighbours 4 La at 3.03 Å, 4 Cd at 3.03 Å
Cd ×4; neighbours 8 Zn at 3.03 Å, 6 La at 3.49 Å
Volume 85.4 Å³ per formula unit, formation energy -0.342 eV/atom